## Relaxed crystal structure (calculated, from a machine-learned potential, ±3 kJ/mol per atom)

BaMgCuO2
Space group Amm2 (No. 38), 10 atoms in the conventional cell
Cell: a = 3.155 Å, b = 4.017 Å, c = 12.167 Å
Ba ×2; neighbours 6 O at 2.67–2.79 Å
Mg ×2; neighbours 4 O at 2.09–2.14 Å
Cu ×2; neighbours 2 O at 2.02 Å
O ×2; neighbours 2 Mg at 2.14 Å, 4 Ba at 2.79 Å
O ×2; neighbours 2 Cu at 2.02 Å, 2 Mg at 2.09 Å, 2 Ba at 2.67 Å
Volume 77.1 Å³ per formula unit, formation energy -856 kJ/mol

## Ba2CuP2O9 polymorphs (±7 meV/atom)

1) P2_1/m, 197.7 Å³ per formula unit, energy above the lowest 0 meV/atom
   Ba: 10 to 11 O at 2.69–3.28 Å
   Cu: 4 O at 1.80–1.86 Å
   P: 4 O at 1.51–1.57 Å
   O: 0 to 1 P at 1.51–1.57 Å, 0 to 2 Cu at 1.80–1.86 Å, 1 to 3 Ba at 2.69–3.28 Å
2) C2/c, 206.9 Å³ per formula unit, energy above the lowest 28 meV/atom
   Ba: 10 O at 2.64–3.01 Å
   Cu: 4 O at 1.93 Å
   P: 4 O at 1.52–1.55 Å
   O: 0 to 1 P at 1.52–1.55 Å, 0 to 1 Cu at 1.93 Å, 2 to 3 Ba at 2.64–3.01 Å

## Relaxed crystal structures (±0.03 eV/atom)

### Ba2MgCu4YO8
Space group Pm (No. 6), 16 atoms in the conventional cell
Cell: a = 3.773 Å, b = 3.865 Å, c = 15.239 Å, β = 96.02 °
Ba ×1; neighbours 10 O at 2.71–3.36 Å
Ba ×1; neighbours 8 O at 2.74–2.90 Å
Y ×1; neighbours 8 O at 2.36–2.41 Å
Mg ×1; neighbours 4 O at 1.97–2.08 Å
Cu ×1; neighbours 4 O at 1.90–1.94 Å
Cu ×1; neighbours 5 O at 1.90–2.42 Å
Cu ×1; neighbours 2 O at 1.79–1.83 Å
Cu ×1; neighbours 4 O at 1.91–2.11 Å
O ×1; neighbours 1 Cu at 1.79 Å, 4 Ba at 2.74–2.77 Å
O ×1; neighbours 2 Cu at 1.91–2.42 Å, 4 Ba at 2.71–2.78 Å
O ×1; neighbours 2 Cu at 1.94 Å, 2 Y at 2.39 Å, 2 Ba at 2.85 Å
O ×1; neighbours 2 Cu at 1.95 Å, 2 Y at 2.36 Å, 2 Ba at 2.89 Å
O ×1; neighbours 2 Cu at 1.90 Å, 2 Y at 2.41 Å, 2 Ba at 2.90 Å
O ×1; neighbours 2 Cu at 1.90 Å, 2 Y at 2.38 Å, 2 Ba at 2.93 Å
O ×1; neighbours 2 Cu at 1.83–2.11 Å, 2 Mg at 1.97 Å
O ×1; neighbours 2 Cu at 1.96 Å, 2 Mg at 2.04–2.08 Å, 2 Ba at 3.13–3.36 Å
Volume 221.0 Å³ per formula unit, formation energy -2.075 eV/atom

### Ba2MgCu3YO7
Space group Cm (No. 8), 28 atoms in the conventional cell
Cell: a = 28.815 Å, b = 3.909 Å, c = 3.488 Å, β = 93.84 °
Ba ×2; neighbours 8 O at 2.65–3.22 Å
Ba ×2; neighbours 7 O at 2.65–2.94 Å
Y ×2; neighbours 6 O at 2.16–2.50 Å
Mg ×2; neighbours 5 O at 1.92–2.54 Å
Cu ×2; neighbours 4 O at 1.85–1.99 Å
Cu ×2; neighbours 5 O at 1.91–2.21 Å
Cu ×2; neighbours 2 O at 1.95 Å
O ×2; neighbours 2 Cu at 1.95 Å, 4 Ba at 2.78–2.82 Å
O ×2; neighbours 2 Cu at 1.97–2.08 Å, 2 Y at 2.16 Å
O ×2; neighbours 2 Cu at 1.91–2.21 Å, 2 Mg at 2.02 Å, 1 Ba at 2.94 Å
O ×2; neighbours 2 Cu at 1.99 Å, 2 Y at 2.25–2.40 Å, 2 Ba at 3.21 Å
O ×2; neighbours 2 Cu at 1.96 Å, 2 Mg at 2.17–2.54 Å, 2 Y at 2.37–2.50 Å
O ×2; neighbours 1 Cu at 1.85 Å, 4 Ba at 2.65–2.71 Å
O ×2; neighbours 1 Mg at 1.92 Å, 4 Ba at 2.65–2.76 Å
Volume 196.0 Å³ per formula unit, formation energy -2.175 eV/atom

### BaMgCuS2
Space group Cm (No. 8), 10 atoms in the conventional cell
Cell: a = 12.337 Å, b = 4.233 Å, c = 4.392 Å, β = 93.54 °
Ba ×2; neighbours 7 S at 3.09–3.51 Å
Mg ×2; neighbours 3 S at 2.38–2.59 Å
Cu ×2; neighbours 3 S at 2.33–2.41 Å
S ×2; neighbours 1 Cu at 2.34 Å, 1 Mg at 2.38 Å, 4 Ba at 3.09–3.12 Å
S ×2; neighbours 2 Cu at 2.33–2.41 Å, 2 Mg at 2.59 Å, 3 Ba at 3.41–3.51 Å
Volume 114.5 Å³ per formula unit, formation energy -1.287 eV/atom

## BaMg6Cu polymorphs (±5 kJ/mol)

1) Amm2, 211.7 Å³ per formula unit, relative energy 0.0 kJ/mol; a = 4.945 Å, b = 6.018 Å, c = 14.228 Å
   Ba (0.000, 0.500, 0.208): 2 Cu at 3.44 Å, 14 Mg at 3.45–4.08 Å, 2 Ba at 4.94 Å
   Mg (0.000, 0.242, 0.441): 1 Cu at 2.64 Å, 6 Mg at 2.92–3.12 Å, 2 Ba at 3.67–4.06 Å
   Mg (0.500, 0.760, 0.075): 2 Cu at 2.87 Å, 6 Mg at 2.89–3.43 Å, 2 Ba at 3.49 Å
   Mg (0.500, 0.000, 0.293): 4 Mg at 3.24–3.43 Å, 4 Ba at 4.08 Å
   Mg (0.500, 0.500, 0.377): 8 Mg at 3.06–3.24 Å, 2 Ba at 3.45 Å
   Cu (0.000, 0.000, 0.091): 6 Mg at 2.64–2.87 Å, 2 Ba at 3.44 Å
2) Amm2, 210.1 Å³ per formula unit, relative energy 8.8 kJ/mol; a = 4.709 Å, b = 6.242 Å, c = 14.297 Å
   Ba (0.500, 0.000, 0.716): 14 Mg at 3.39–4.41 Å, 2 Cu at 3.49 Å, 2 Ba at 4.71 Å
   Mg (0.000, 0.245, 0.551): 1 Cu at 2.73 Å, 6 Mg at 2.95–3.19 Å, 2 Ba at 3.66 Å
   Mg (0.000, 0.500, 0.805): 6 Mg at 3.33–3.51 Å, 2 Cu at 3.38 Å, 4 Ba at 4.11 Å
   Mg (0.500, 0.750, 0.928): 2 Cu at 2.86 Å, 7 Mg at 2.95–3.33 Å, 2 Ba at 3.40–4.41 Å
   Mg (0.500, 0.500, 0.623): 8 Mg at 3.02–3.51 Å, 2 Ba at 3.39 Å
   Cu (0.000, 0.000, 0.897): 8 Mg at 2.73–3.38 Å, 2 Ba at 3.49 Å

## BaMg6CuO8 polymorphs (±7 meV/atom)

a) Pm, 184.8 Å³ per formula unit, energy above the lowest 0 meV/atom; a = 4.087 Å, b = 4.086 Å, c = 11.067 Å, β = 90.1 °
   Ba: 5 O at 2.49–2.85 Å
   Mg: 5 to 6 O at 1.98–2.51 Å
   Cu: 5 O at 2.05–2.19 Å
   O: 1 to 6 Mg at 1.98–2.51 Å, 0 to 2 Cu at 2.05–2.19 Å, 0 to 2 Ba at 2.49–2.85 Å

b) P4mm, 188.2 Å³ per formula unit, energy above the lowest 47 meV/atom; a = 4.171 Å, c = 10.820 Å
   Ba: 5 O at 2.47–2.94 Å
   Mg: 5 to 6 O at 1.97–2.28 Å
   Cu: 6 O at 1.94–2.29 Å
   O: 0 to 2 Cu at 1.94–2.29 Å, 3 to 6 Mg at 1.97–2.28 Å, 0 to 2 Ba at 2.47–2.94 Å

## BaCu4S3 polymorphs (±1.2 kcal/mol)

A) Pnma, 143.5 Å³ per formula unit, energy above the lowest 0.0 kcal/mol; a = 10.364 Å, b = 4.026 Å, c = 13.752 Å
   Ba (0.236, 0.750, 0.502): 8 S at 3.12–3.73 Å
   Cu (0.807, 0.250, 0.757): 3 S at 2.33–2.35 Å
   Cu (0.060, 0.250, 0.762): 4 S at 2.21–2.85 Å
   Cu (0.533, 0.750, 0.624): 3 S at 2.29–2.31 Å
   Cu (0.962, 0.750, 0.651): 3 S at 2.30–2.34 Å
   S (0.741, 0.750, 0.684): 6 Cu at 2.31–2.85 Å, 2 Ba at 3.26 Å
   S (0.452, 0.750, 0.102): 3 Cu at 2.21–2.30 Å, 3 Ba at 3.12–3.27 Å
   S (0.932, 0.250, 0.898): 4 Cu at 2.29–2.33 Å, 3 Ba at 3.18–3.73 Å
B) Cmcm, 142.2 Å³ per formula unit, energy above the lowest 0.4 kcal/mol; a = 3.983 Å, b = 14.068 Å, c = 10.151 Å
   Ba (0.000, 0.248, 0.250): 8 S at 3.17–3.36 Å
   Cu (0.500, 0.498, 0.873): 4 S at 2.27–2.77 Å
   Cu (0.500, 0.098, 0.477): 3 S at 2.26–2.36 Å
   S (0.500, 0.062, 0.250): 6 Cu at 2.36–2.49 Å, 2 Ba at 3.29 Å
   S (0.000, 0.150, 0.553): 4 Cu at 2.26–2.77 Å, 3 Ba at 3.17–3.36 Å

## Isostructural BaCuJFeO5, J = Pr, Eu, Gd and Dy, P4mm (No. 99) (±0.03 eV per atom)

| compound | a (Å) | c (Å) | formation energy (eV per formula unit) |
| --- | --- | --- | --- |
| BaCuPrFeO5 | 3.906 | 7.744 | -22.10 |
| BaCuEuFeO5 | 3.877 | 7.705 | -21.24 |
| BaCuGdFeO5 | 3.874 | 7.693 | -22.24 |
| BaCuDyFeO5 | 3.860 | 7.678 | -22.38 |

## Isostructural BaCuX2O5, X = Sm, Eu, Gd, Dy, Ho, Er, Tm and Lu, Pnma (No. 62)

compound,a (Å),b (Å),c (Å),energy of formation (eV per formula unit)
BaCuSm2O5,12.340,5.731,7.220,-26.84
BaCuEu2O5,12.299,5.713,7.204,-25.12
BaCuGd2O5,12.266,5.698,7.170,-27.11
BaCuDy2O5,12.159,5.655,7.103,-27.49
BaCuHo2O5,12.118,5.637,7.082,-27.65
BaCuEr2O5,12.082,5.622,7.061,-27.77
BaCuTm2O5,12.042,5.606,7.037,-27.75
BaCuLu2O5,11.979,5.578,6.998,-27.76